Relaxed crystal structures (calculated, ±1.2 kcal/mol per atom)

MgZr4P6O24
Space group Pc (No. 7), 70 atoms in the conventional cell
Cell: a = 8.848 Å, b = 8.901 Å, c = 15.158 Å, β = 125.18 °
Mg ×2 at 0.4570 0.0430 0.6663; neighbours 5 O at 1.99–2.32 Å
Zr ×2 at 0.8724 0.2210 0.6179; neighbours 6 O at 2.00–2.09 Å
Zr ×2 at 0.1346 0.2673 0.3800; neighbours 6 O at 2.04–2.19 Å
Zr ×2 at 0.6433 0.2263 0.8943; neighbours 6 O at 2.00–2.21 Å
Zr ×2 at 0.3562 0.3048 0.1149; neighbours 6 O at 1.98–2.21 Å
P ×2 at 0.0402 0.0030 0.0082; neighbours 4 O at 1.51–1.56 Å
P ×2 at 0.9606 0.5019 0.9915; neighbours 4 O at 1.51–1.54 Å
P ×2 at 0.7446 0.8696 0.6484; neighbours 4 O at 1.52–1.55 Å
P ×2 at 0.2503 0.6289 0.3560; neighbours 4 O at 1.52 Å
P ×2 at 0.4708 0.8620 0.8514; neighbours 4 O at 1.51–1.57 Å
P ×2 at 0.5324 0.6636 0.1410; neighbours 4 O at 1.50–1.55 Å
O ×2 at 0.9021 0.7663 0.7282; neighbours 1 P at 1.52 Å, 1 Zr at 2.04 Å
O ×2 at 0.0738 0.7121 0.2719; neighbours 1 P at 1.52 Å, 1 Zr at 2.05 Å
O ×2 at 0.0314 0.9170 0.0919; neighbours 1 P at 1.52 Å, 1 Zr at 2.07 Å
O ×2 at 0.0102 0.5816 0.9231; neighbours 1 P at 1.52 Å, 1 Zr at 2.07 Å
O ×2 at 0.4397 0.7465 0.7679; neighbours 1 P at 1.53 Å, 1 Zr at 2.04 Å
O ×2 at 0.5932 0.7669 0.2386; neighbours 1 P at 1.55 Å, 1 Mg at 2.00 Å, 1 Zr at 2.14 Å
O ×2 at 0.3031 0.8637 0.8562; neighbours 1 P at 1.53 Å, 1 Zr at 2.08 Å
O ×2 at 0.6846 0.6485 0.1251; neighbours 1 P at 1.50 Å, 1 Zr at 2.08 Å
O ×2 at 0.6476 0.8307 0.9610; neighbours 1 P at 1.51 Å, 1 Zr at 2.09 Å
O ×2 at 0.3669 0.7549 0.0497; neighbours 1 P at 1.54 Å, 1 Zr at 2.19 Å, 1 Mg at 2.32 Å
O ×2 at 0.4917 0.0179 0.8115; neighbours 1 P at 1.57 Å, 1 Mg at 2.05 Å, 1 Zr at 2.21 Å
O ×2 at 0.4774 0.5099 0.1569; neighbours 1 P at 1.52 Å, 1 Zr at 2.03 Å
O ×2 at 0.7998 0.0342 0.6692; neighbours 1 P at 1.52 Å, 1 Zr at 2.09 Å
O ×2 at 0.2240 0.4582 0.3475; neighbours 1 P at 1.53 Å, 1 Zr at 2.05 Å
O ×2 at 0.8868 0.1177 0.9499; neighbours 1 P at 1.51 Å, 1 Zr at 2.05 Å
O ×2 at 0.1094 0.3850 0.0639; neighbours 1 P at 1.54 Å, 1 Zr at 1.98 Å
O ×2 at 0.2325 0.0815 0.0727; neighbours 1 P at 1.56 Å, 1 Mg at 1.99 Å, 1 Zr at 2.18 Å
O ×2 at 0.7747 0.4221 0.9206; neighbours 1 P at 1.53 Å, 1 Zr at 2.00 Å
O ×2 at 0.5804 0.8558 0.6585; neighbours 1 P at 1.55 Å, 1 Mg at 2.03 Å, 1 Zr at 2.21 Å
O ×2 at 0.4015 0.6694 0.3405; neighbours 1 P at 1.53 Å, 1 Zr at 2.02 Å
O ×2 at 0.0341 0.9001 0.9264; neighbours 1 P at 1.52 Å, 1 Zr at 2.06 Å
O ×2 at 0.9491 0.6102 0.0642; neighbours 1 P at 1.51 Å, 1 Zr at 2.00 Å
O ×2 at 0.6777 0.8230 0.5345; neighbours 1 P at 1.53 Å, 1 Zr at 2.01 Å
O ×2 at 0.3113 0.6788 0.4687; neighbours 1 P at 1.53 Å, 1 Zr at 2.02 Å
Volume 487.9 Å³ per formula unit, formation energy -2475 kcal/mol

CsTaPS6
Space group P2_1/c (No. 14), 72 atoms in the conventional cell
Cell: a = 8.794 Å, b = 12.348 Å, c = 17.333 Å, β = 99.07 °
Cs ×4 at 0.1938 0.6201 0.7191; neighbours 12 S at 3.46–4.41 Å
Cs ×4 at 0.6536 0.4356 0.6777; neighbours 9 S at 3.42–4.12 Å
Ta ×4 at 0.6622 0.6803 0.1366; neighbours 7 S at 2.19–2.72 Å
Ta ×4 at 0.9113 0.7588 0.5096; neighbours 7 S at 2.25–2.62 Å
P ×4 at 0.2816 0.7567 0.0065; neighbours 4 S at 1.97–2.07 Å
P ×4 at 0.2020 0.2652 0.6779; neighbours 4 S at 2.02–2.05 Å
S ×4 at 0.8978 0.6508 0.2407; neighbours 1 P at 2.05 Å, 1 Ta at 2.55 Å, 3 Cs at 3.54–4.12 Å
S ×4 at 0.6080 0.7058 0.7510; neighbours 1 P at 2.05 Å, 1 Ta at 2.54 Å, 3 Cs at 3.61–3.97 Å
S ×4 at 0.6464 0.1909 0.5850; neighbours 1 P at 1.97 Å, 2 Cs at 3.42–3.57 Å
S ×4 at 0.8437 0.1514 0.4350; neighbours 1 P at 2.07 Å, 1 Ta at 2.48 Å, 1 Cs at 3.86 Å
S ×4 at 0.8424 0.5686 0.0689; neighbours 1 S at 2.06 Å, 2 Ta at 2.48–2.53 Å, 1 Cs at 4.41 Å
S ×4 at 0.8396 0.8486 0.1024; neighbours 2 Ta at 2.25–2.72 Å, 2 Cs at 3.46–3.49 Å
S ×4 at 0.2503 0.3649 0.5920; neighbours 1 P at 2.03 Å, 1 Ta at 2.58 Å, 2 Cs at 3.73–3.92 Å
S ×4 at 0.5403 0.1771 0.9159; neighbours 1 P at 2.07 Å, 1 Ta at 2.57 Å, 2 Cs at 3.63–3.68 Å
S ×4 at 0.4848 0.0433 0.3443; neighbours 1 Ta at 2.19 Å, 2 Cs at 3.46–3.68 Å
S ×4 at 0.8836 0.1257 0.0200; neighbours 1 P at 2.05 Å, 1 Ta at 2.55 Å, 2 Cs at 3.72–4.09 Å
S ×4 at 0.6589 0.6346 0.9955; neighbours 1 S at 2.06 Å, 2 Ta at 2.51–2.56 Å
S ×4 at 0.9319 0.8535 0.3761; neighbours 1 P at 2.02 Å, 1 Ta at 2.62 Å, 1 Cs at 3.85 Å
Volume 232.3 Å³ per formula unit, formation energy -187 kcal/mol

CoGa
Space group Pm-3m (No. 221), 2 atoms in the conventional cell
Cell: a = 2.867 Å
Ga ×1 at 0.0000 0.0000 0.0000; neighbours 8 Co at 2.48 Å, 6 Ga at 2.87 Å
Co ×1 at 0.5000 0.5000 0.5000; neighbours 8 Ga at 2.48 Å, 6 Co at 2.87 Å
Volume 23.6 Å³ per formula unit, formation energy -15 kcal/mol